## Relaxed crystal structures (computed, ±5 kJ/mol per atom)

### KCaLaSeO6
Space group F-43m (No. 216), 40 atoms in the conventional cell
Cell: a = 7.940 Å
K ×4 at 0.2500 0.7500 0.7500
Ca ×4 at 0.0000 0.5000 0.5000
La ×4 at 0.7500 0.2500 0.2500
Se ×4 at 0.5000 0.5000 0.5000
O ×24 at 0.5000 0.7237 0.5000
Volume 125.2 Å³ per formula unit, formation energy -2214 kJ/mol

---

### KCaLaWO6
Space group F-43m (No. 216), 40 atoms in the conventional cell
Cell: a = 8.486 Å
K ×4 at 0.7500 0.2500 0.2500
Ca ×4 at 0.7500 0.2500 0.7500
La ×4 at 0.5000 0.5000 0.5000
W ×4 at 0.5000 0.5000 0.0000
O ×24 at 0.7748 0.0000 0.0000
Volume 152.8 Å³ per formula unit, formation energy -2628 kJ/mol

---

### KCaMg14
Space group P-6m2 (No. 187), 16 atoms in the conventional cell
Cell: a = 6.694 Å, c = 10.550 Å
K ×1 at 0.0000 0.0000 0.5000
Ca ×1 at 0.0000 0.0000 0.0000
Mg ×3 at 0.0057 0.5028 0.0000
Mg ×3 at 0.0076 0.5038 0.5000
Mg ×6 at 0.1746 0.8254 0.2462
Mg ×2 at 0.6667 0.3333 0.2511
Volume 409.4 Å³ per formula unit, formation energy 148 kJ/mol

---

### KCaMg6
Space group Amm2 (No. 38), 16 atoms in the conventional cell
Cell: a = 5.304 Å, b = 6.814 Å, c = 12.735 Å
K ×2 at 0.0000 0.5000 0.1805
Ca ×2 at 0.0000 0.0000 0.1648
Mg ×4 at 0.0000 0.2402 0.4236
Mg ×4 at 0.5000 0.7519 0.0578
Mg ×2 at 0.5000 0.0000 0.3358
Mg ×2 at 0.5000 0.5000 0.3534
Volume 230.1 Å³ per formula unit, formation energy 124 kJ/mol

---

### KCaMg14
Space group Amm2 (No. 38), 32 atoms in the conventional cell
Cell: a = 10.662 Å, b = 6.557 Å, c = 11.675 Å
K ×2 at 0.5000 0.0000 0.6681
Ca ×2 at 0.5000 0.5000 0.6638
Mg ×2 at 0.0000 0.5000 0.6707
Mg ×2 at 0.0000 0.0000 0.6697
Mg ×4 at 0.5000 0.7519 0.4185
Mg ×4 at 0.0000 0.7515 0.4155
Mg ×8 at 0.2314 0.7474 0.5790
Mg ×4 at 0.2473 0.0000 0.3346
Mg ×4 at 0.2410 0.5000 0.3376
Volume 408.1 Å³ per formula unit, formation energy 165 kJ/mol

---

### KCaMg6
Space group Amm2 (No. 38), 16 atoms in the conventional cell
Cell: a = 5.469 Å, b = 7.097 Å, c = 11.806 Å
K ×2 at 0.5000 0.5000 0.1441
Ca ×2 at 0.0000 0.5000 0.3376
Mg ×4 at 0.0000 0.7802 0.0869
Mg ×2 at 0.0000 0.5000 0.8515
Mg ×4 at 0.5000 0.7596 0.9108
Mg ×2 at 0.5000 0.5000 0.6717
Volume 229.1 Å³ per formula unit, formation energy 125 kJ/mol

---

### K2Na2Ca4Mg15Si24O72
Space group C2/m (No. 12), 238 atoms in the conventional cell
Cell: a = 16.249 Å, b = 18.143 Å, c = 10.005 Å, β = 111.98 °
K ×4 at 0.3367 0.5000 0.3427
Na ×4 at 0.0000 0.2210 0.5000
Ca ×8 at 0.1661 0.7167 0.1681
Mg ×4 at 0.0000 0.8209 0.0000
Mg ×8 at 0.8359 0.3185 0.3348
Mg ×4 at 0.1643 0.5000 0.6672
Mg ×2 at 0.5000 0.5000 0.0000
Mg ×8 at 0.3311 0.4001 0.8328
Mg ×4 at 0.0000 0.3993 0.5000
Si ×8 at 0.1728 0.4164 0.9488
Si ×8 at 0.0103 0.9154 0.2818
Si ×8 at 0.8429 0.4155 0.6143
Si ×8 at 0.8401 0.8300 0.1275
Si ×8 at 0.6738 0.3276 0.4589
Si ×8 at 0.0074 0.3279 0.7946
O ×4 at 0.0180 0.5000 0.5840
O ×4 at 0.3519 0.5000 0.9190
O ×4 at 0.6859 0.5000 0.2496
O ×8 at 0.8068 0.7566 0.1759
O ×8 at 0.1433 0.7530 0.5048
O ×8 at 0.9743 0.2537 0.8420
O ×8 at 0.1972 0.4111 0.8089
O ×8 at 0.0327 0.9108 0.1400
O ×8 at 0.8653 0.4111 0.4730
O ×8 at 0.8679 0.8252 0.9889
O ×8 at 0.7028 0.3254 0.3208
O ×8 at 0.0368 0.3278 0.6590
O ×8 at 0.2540 0.3878 0.0933
O ×8 at 0.0908 0.8878 0.4249
O ×8 at 0.9196 0.3835 0.7582
O ×8 at 0.0894 0.3627 0.9367
O ×8 at 0.9203 0.8697 0.2633
O ×8 at 0.7544 0.3672 0.5987
O ×4 at 0.8205 0.5000 0.6436
O ×4 at 0.1493 0.5000 0.9772
O ×4 at 0.4892 0.5000 0.3127
Volume 1367.6 Å³ per formula unit, formation energy -35803 kJ/mol

---

### KNaCa3Mg10Si16O48
Space group P1 (No. 1), 79 atoms in the conventional cell
Cell: a = 9.993 Å, b = 10.369 Å, c = 10.381 Å, α = 97.30 °, β = 104.79 °, γ = 114.70 °
K: neighbours 10 O at 2.60–3.14 Å
Na: neighbours 8 O at 2.34–2.82 Å
Ca: neighbours 8 O at 2.30–2.71 Å
Mg: neighbours 6 O at 1.96–2.24 Å
Si: neighbours 4 O at 1.57–1.68 Å
O: neighbours 0 to 2 Si at 1.57–1.68 Å, 0 to 3 Mg at 1.96–2.24 Å, 0 to 1 Na at 2.34–2.82 Å, 0 to 1 Ca at 2.30–2.71 Å, 0 to 1 K at 2.60–3.14 Å, 0 to 1 O at 1.57 Å
Volume 910.7 Å³ per formula unit, formation energy -23862 kJ/mol